Crystal structures (calculated, machine-learned potential, ±5 kJ/mol per atom)

YP3O9
Space group Cc (No. 9), 52 atoms in the conventional cell
Cell: a = 14.151 Å, b = 6.696 Å, c = 10.013 Å, β = 127.70 °
Y ×4 at 0.5522 0.2321 0.2542
P ×4 at 0.2054 0.6056 0.0916
P ×4 at 0.7946 0.4174 0.9797
P ×4 at 0.9001 0.0879 0.9193
O ×4 at 0.2328 0.8160 0.0516
O ×4 at 0.8004 0.2452 0.8753
O ×4 at 0.8241 0.9254 0.7773
O ×4 at 0.1027 0.6293 0.0946
O ×4 at 0.6936 0.9520 0.9755
O ×4 at 0.4167 0.9836 0.1226
O ×4 at 0.7095 0.5686 0.8567
O ×4 at 0.4502 0.4906 0.0832
O ×4 at 0.4839 0.6826 0.8960
Volume 187.7 Å³ per formula unit, formation energy -3580 kJ/mol

---

CuBO2
Space group Cm (No. 8), 8 atoms in the conventional cell
Cell: a = 6.200 Å, b = 2.484 Å, c = 5.534 Å, β = 114.16 °
Cu ×2 at 0.6986 0.5000 0.9574
B ×2 at 0.7607 0.0000 0.4785
O ×2 at 0.8001 0.0000 0.7281
O ×2 at 0.7410 0.5000 0.3359
Volume 38.9 Å³ per formula unit, formation energy -645 kJ/mol

---

Ho5Si4
Space group Pnma (No. 62), 36 atoms in the conventional cell
Cell: a = 7.297 Å, b = 14.415 Å, c = 7.591 Å
Ho ×4 at 0.1496 0.7500 0.9892
Ho ×8 at 0.4768 0.5963 0.8186
Ho ×8 at 0.1802 0.3771 0.8212
Si ×4 at 0.2677 0.7500 0.6274
Si ×4 at 0.5239 0.7500 0.1025
Si ×8 at 0.3503 0.4602 0.5285
Volume 199.6 Å³ per formula unit, formation energy -724 kJ/mol

---

H12P2N7Br
Space group P-1 (No. 2), 44 atoms in the conventional cell
Cell: a = 5.898 Å, b = 7.374 Å, c = 10.969 Å, α = 107.64 °, β = 104.69 °, γ = 91.34 °
P ×2 at 0.2188 0.3094 0.0637
P ×2 at 0.4053 0.6421 0.2997
H ×2 at 0.1155 0.7457 0.8807
H ×2 at 0.1848 0.1539 0.8422
H ×2 at 0.3774 0.3557 0.9040
H ×2 at 0.2203 0.4501 0.6716
H ×2 at 0.2283 0.2499 0.5474
H ×2 at 0.2303 0.6326 0.4623
H ×2 at 0.1998 0.4132 0.3465
H ×2 at 0.1943 0.9069 0.3286
H ×2 at 0.5082 0.8329 0.8147
H ×2 at 0.1718 0.6671 0.0153
H ×2 at 0.5169 0.0376 0.6640
H ×2 at 0.2393 0.0185 0.0965
Br ×2 at 0.1309 0.8413 0.6678
N ×2 at 0.0665 0.7396 0.9619
N ×2 at 0.2393 0.2825 0.9143
N ×2 at 0.3096 0.3380 0.6401
N ×2 at 0.2310 0.5567 0.3681
N ×2 at 0.3576 0.8651 0.3343
N ×2 at 0.6451 0.4849 0.8526
N ×2 at 0.6827 0.8447 0.8614
Volume 218.6 Å³ per formula unit, formation energy -876 kJ/mol

---

K4ZrC8O21
Space group P2_1/c (No. 14), 136 atoms in the conventional cell
Cell: a = 10.728 Å, b = 12.225 Å, c = 14.677 Å, β = 94.09 °
K ×4 at 0.6012 0.8639 0.7798
K ×4 at 0.0843 0.3719 0.5840
K ×4 at 0.4986 0.7652 0.5227
K ×4 at 0.9910 0.0823 0.6837
Zr ×4 at 0.7408 0.3655 0.8076
C ×4 at 0.6778 0.4098 0.6052
C ×4 at 0.5561 0.5334 0.8777
C ×4 at 0.8472 0.1916 0.4997
C ×4 at 0.8151 0.4453 0.6205
C ×4 at 0.7544 0.1161 0.7927
C ×4 at 0.9580 0.3607 0.9546
C ×4 at 0.6152 0.1389 0.8055
C ×4 at 0.6760 0.6002 0.8652
O ×4 at 0.0746 0.1790 0.8710
O ×4 at 0.5390 0.0653 0.8097
O ×4 at 0.6343 0.3712 0.6780
O ×4 at 0.8640 0.2343 0.5752
O ×4 at 0.5912 0.2413 0.8108
O ×4 at 0.6205 0.4165 0.5305
O ×4 at 0.5369 0.0758 0.5941
O ×4 at 0.1670 0.2623 0.7659
O ×4 at 0.6830 0.6973 0.8873
O ×4 at 0.7945 0.0216 0.7897
O ×4 at 0.7441 0.3145 0.9505
O ×4 at 0.7499 0.5343 0.1022
O ×4 at 0.5670 0.4327 0.8550
O ×4 at 0.8697 0.4880 0.5585
O ×4 at 0.9330 0.3849 0.8702
O ×4 at 0.7607 0.5438 0.8299
O ×4 at 0.8429 0.7460 0.6493
O ×4 at 0.8197 0.2030 0.7847
O ×4 at 0.3234 0.4045 0.5140
O ×4 at 0.8637 0.4244 0.7009
O ×4 at 0.0585 0.1270 0.4988
Volume 480.0 Å³ per formula unit, formation energy -4364 kJ/mol

---

MnVN2
Space group Pna2_1 (No. 33), 16 atoms in the conventional cell
Cell: a = 5.604 Å, b = 6.493 Å, c = 5.212 Å
Mn ×4 at 0.5868 0.8767 0.9890
V ×4 at 0.5777 0.3755 0.9913
N ×4 at 0.6002 0.8575 0.3916
N ×4 at 0.5667 0.3909 0.3500
Volume 47.4 Å³ per formula unit, formation energy -229 kJ/mol

---

SiO2
Space group P1 (No. 1), 36 atoms in the conventional cell
Cell: a = 7.748 Å, b = 8.422 Å, c = 9.045 Å, α = 66.93 °, β = 68.24 °, γ = 89.32 °
Si ×1 at 0.4066 0.0923 0.1131
Si ×1 at 0.5698 0.5427 0.8035
Si ×1 at 0.1995 0.3197 0.9503
Si ×1 at 0.0948 0.3409 0.4784
Si ×1 at 0.5229 0.9175 0.7109
Si ×1 at 0.4806 0.8195 0.3425
Si ×1 at 0.1784 0.5569 0.6245
Si ×1 at 0.8790 0.3646 0.2279
Si ×1 at 0.7166 0.2144 0.7396
Si ×1 at 0.6188 0.8552 0.9957
Si ×1 at 0.4688 0.1536 0.3881
Si ×1 at 0.8712 0.6421 0.8967
O ×1 at 0.1689 0.3693 0.7735
O ×1 at 0.1275 0.5319 0.4781
O ×1 at 0.6633 0.0923 0.6602
O ×1 at 0.6085 0.7501 0.6731
O ×1 at 0.6225 0.0728 0.9622
O ×1 at 0.3020 0.1495 0.9832
O ×1 at 0.3944 0.0036 0.6070
O ×1 at 0.9092 0.5585 0.0725
O ×1 at 0.5825 0.9857 0.3365
O ×1 at 0.6386 0.3973 0.7201
O ×1 at 0.6900 0.5249 0.9208
O ×1 at 0.8191 0.8354 0.8716
O ×1 at 0.3907 0.6591 0.5297
O ×1 at 0.6600 0.2852 0.3336
O ×1 at 0.4573 0.8307 0.9291
O ×1 at 0.4401 0.2205 0.1901
O ×1 at 0.3220 0.8977 0.2616
O ×1 at 0.9376 0.2303 0.6779
O ×1 at 0.6009 0.7521 0.1931
O ×1 at 0.9831 0.3682 0.3519
O ×1 at 0.0036 0.2613 0.1173
O ×1 at 0.3450 0.4806 0.9178
O ×1 at 0.2819 0.2577 0.4487
O ×1 at 0.0441 0.6659 0.7193
Volume 41.5 Å³ per formula unit, formation energy -861 kJ/mol

---

Sr5Ta4O15
Space group P-3m1 (No. 164), 24 atoms in the conventional cell
Cell: a = 5.637 Å, c = 11.480 Å
Sr ×2 at 0.3333 0.6667 0.4390
Sr ×2 at 0.3333 0.6667 0.7788
Sr ×1 at 0.0000 0.0000 0.0000
Ta ×2 at 0.3333 0.6667 0.1052
Ta ×2 at 0.0000 0.0000 0.3189
O ×6 at 0.1694 0.8306 0.6086
O ×3 at 0.0000 0.5000 0.0000
O ×6 at 0.1648 0.8352 0.1929
Volume 315.9 Å³ per formula unit, formation energy -7758 kJ/mol
Same arrangement of atoms: Ba5Ta4O15, Sr5Nb4O15, Eu5Ta4O15